## Relaxed crystal structures (computed, ±1.2 kcal/mol per atom)

### NbRu2Sn
Space group Fm-3m (No. 225), 16 atoms in the conventional cell
Cell: a = 6.317 Å
Nb ×4; neighbours 8 Ru at 2.74 Å, 6 Sn at 3.16 Å
Sn ×4; neighbours 8 Ru at 2.74 Å, 6 Nb at 3.16 Å
Ru ×8; neighbours 4 Sn at 2.74 Å, 4 Nb at 2.74 Å, 6 Ru at 3.16 Å
Volume 63.0 Å³ per formula unit, formation energy -29 kcal/mol

---

### TiCu2Sn
Space group P4/mmm (No. 123), 4 atoms in the conventional cell
Cell: a = 3.325 Å, c = 5.747 Å
Ti ×1; neighbours 8 Cu at 2.69 Å, 2 Sn at 2.87 Å, 4 Ti at 3.33 Å
Cu ×2; neighbours 2 Cu at 2.60–3.15 Å, 4 Ti at 2.69 Å, 4 Sn at 2.83 Å
Sn ×1; neighbours 8 Cu at 2.83 Å, 2 Ti at 2.87 Å, 4 Sn at 3.33 Å
Volume 63.5 Å³ per formula unit, formation energy -3 kcal/mol

---

### Ag2Nd4Se7
Space group Pc (No. 7), 26 atoms in the conventional cell
Cell: a = 7.342 Å, b = 12.381 Å, c = 7.740 Å, β = 109.05 °
Nd ×2; neighbours 8 Se at 2.90–3.65 Å
Nd ×2; neighbours 8 Se at 2.87–3.69 Å
Nd ×2; neighbours 8 Se at 2.95–3.31 Å
Nd ×2; neighbours 6 Se at 2.83–3.05 Å
Ag ×2; neighbours 5 Se at 2.69–3.11 Å
Ag ×2; neighbours 3 Se at 2.58–2.68 Å
Se ×2; neighbours 6 Nd at 2.90–3.65 Å
Se ×2; neighbours 5 Nd at 2.90–3.09 Å
Se ×2; neighbours 2 Ag at 2.60–2.75 Å, 4 Nd at 2.95–3.69 Å
Se ×2; neighbours 5 Nd at 2.92–3.21 Å, 1 Ag at 3.11 Å
Se ×2; neighbours 2 Ag at 2.58–2.75 Å, 3 Nd at 2.91–3.05 Å
Se ×2; neighbours 2 Ag at 2.68 Å, 3 Nd at 2.84–3.10 Å
Se ×2; neighbours 4 Nd at 2.83–2.99 Å, 1 Ag at 2.97 Å
Volume 332.5 Å³ per formula unit, formation energy -497 kcal/mol

---

### CeAgCd2
Space group Fm-3m (No. 225), 16 atoms in the conventional cell
Cell: a = 7.151 Å
Ce ×4; neighbours 8 Cd at 3.10 Å, 6 Ag at 3.58 Å, 12 Ce at 5.06 Å
Cd ×8; neighbours 4 Ag at 3.10 Å, 4 Ce at 3.10 Å, 6 Cd at 3.58 Å
Ag ×4; neighbours 8 Cd at 3.10 Å, 6 Ce at 3.58 Å
Volume 91.4 Å³ per formula unit, formation energy -23 kcal/mol

---

### CrN2
Space group P1 (No. 1), 96 atoms in the conventional cell
Cell: a = 10.868 Å, b = 11.722 Å, c = 11.853 Å, α = 89.44 °, β = 84.90 °, γ = 88.97 °
Cr: neighbours 2 to 6 N at 1.59–2.45 Å, 0 to 3 Cr at 2.27–2.60 Å
N: neighbours 0 to 5 Cr at 1.59–2.45 Å, 0 to 1 N at 1.10–1.29 Å
Volume 47.0 Å³ per formula unit, formation energy 16 kcal/mol

---

### MgSmVS4
Space group Imma (No. 74), 28 atoms in the conventional cell
Cell: a = 7.520 Å, b = 7.711 Å, c = 10.647 Å
Sm ×4; neighbours 6 S at 2.72–2.74 Å
Mg ×4; neighbours 4 S at 2.43–2.50 Å
V ×4; neighbours 6 S at 2.45–2.53 Å
S ×8; neighbours 1 Mg at 2.50 Å, 2 V at 2.53 Å, 1 Sm at 2.74 Å
S ×8; neighbours 1 Mg at 2.43 Å, 1 V at 2.45 Å, 2 Sm at 2.72 Å
Volume 154.3 Å³ per formula unit, formation energy -260 kcal/mol

---

### CsLi5MnP4O14
Space group Pbcn (No. 60), 100 atoms in the conventional cell
Cell: a = 5.070 Å, b = 19.579 Å, c = 12.512 Å
Cs ×4; neighbours 14 O at 3.11–4.00 Å
Li ×8; neighbours 4 O at 1.88–1.96 Å
Li ×8; neighbours 4 O at 1.88–1.99 Å
Li ×4; neighbours 4 O at 1.96–2.46 Å
Mn ×4; neighbours 6 O at 2.14–2.22 Å
P ×8; neighbours 4 O at 1.49–1.62 Å
P ×8; neighbours 4 O at 1.50–1.62 Å
O ×8; neighbours 1 P at 1.53 Å, 2 Li at 1.96–2.46 Å, 1 Mn at 2.22 Å
O ×8; neighbours 1 P at 1.52 Å, 1 Li at 1.96 Å, 1 Mn at 2.21 Å, 1 Cs at 3.65 Å
O ×8; neighbours 1 P at 1.50 Å, 2 Li at 1.88 Å, 1 Cs at 3.32 Å
O ×8; neighbours 1 P at 1.52 Å, 1 Li at 1.92 Å, 1 Mn at 2.14 Å
O ×8; neighbours 1 P at 1.51 Å, 2 Li at 1.88–1.93 Å, 2 Cs at 3.40–4.00 Å
O ×4; neighbours 2 P at 1.62 Å, 2 Cs at 3.22 Å
O ×8; neighbours 1 P at 1.49 Å, 2 Li at 1.96–1.99 Å, 1 Cs at 3.66 Å
O ×4; neighbours 2 P at 1.62 Å, 2 Cs at 3.11 Å
Volume 310.5 Å³ per formula unit, formation energy -1516 kcal/mol

---

### Ca2LaSbO6
Space group Fm-3m (No. 225), 40 atoms in the conventional cell
Cell: a = 8.472 Å
Ca ×8; neighbours 12 O at 3.00 Å
La ×4; neighbours 6 O at 2.29 Å
Sb ×4; neighbours 6 O at 1.95 Å
O ×24; neighbours 1 Sb at 1.95 Å, 1 La at 2.29 Å, 4 Ca at 3.00 Å
Volume 152.0 Å³ per formula unit, formation energy -611 kcal/mol

## Relaxed crystal structure (±0.03 eV/atom)

### Li4Co3Mn2Sb3O16
Space group P1 (No. 1), 28 atoms in the conventional cell
Cell: a = 5.869 Å, b = 6.018 Å, c = 9.524 Å, α = 90.44 °, β = 90.93 °, γ = 118.79 °
Li ×1; neighbours 4 O at 1.95–2.10 Å
Li ×1; neighbours 4 O at 1.73–2.21 Å
Li ×1; neighbours 4 O at 1.79–1.99 Å
Li ×1; neighbours 4 O at 1.93–2.10 Å
Mn ×1; neighbours 6 O at 1.85–2.31 Å
Mn ×1; neighbours 6 O at 1.88–2.25 Å
Co ×1; neighbours 6 O at 2.00–2.14 Å
Co ×1; neighbours 6 O at 2.04–2.14 Å
Co ×1; neighbours 6 O at 1.92–1.99 Å
Sb ×1; neighbours 6 O at 1.91–2.06 Å
Sb ×1; neighbours 6 O at 1.95–2.03 Å
Sb ×1; neighbours 6 O at 1.96–2.01 Å
O ×1; neighbours 1 Mn at 1.92 Å, 1 Li at 1.99 Å, 1 Sb at 2.01 Å, 1 Co at 2.12 Å
O ×1; neighbours 2 Sb at 2.03–2.06 Å, 1 Li at 2.10 Å, 1 Mn at 2.14 Å
O ×1; neighbours 2 Sb at 1.99 Å, 1 Li at 2.10 Å, 1 Co at 2.11 Å
O ×1; neighbours 1 Li at 1.79 Å, 2 Sb at 1.98 Å, 1 Co at 2.06 Å
O ×1; neighbours 1 Li at 1.73 Å, 2 Co at 1.92–2.04 Å, 1 Sb at 1.96 Å
O ×1; neighbours 1 Li at 1.93 Å, 1 Co at 1.99 Å, 1 Sb at 2.00 Å, 1 Mn at 2.27 Å
O ×1; neighbours 1 Sb at 1.91 Å, 1 Li at 1.94 Å, 1 Co at 2.00 Å, 1 Mn at 2.31 Å
O ×1; neighbours 1 Sb at 1.95 Å, 1 Li at 1.99 Å, 1 Mn at 2.09 Å, 1 Co at 2.12 Å
O ×1; neighbours 2 Sb at 2.02–2.04 Å, 1 Li at 2.21 Å, 1 Mn at 2.21 Å
O ×1; neighbours 1 Mn at 1.85 Å, 1 Li at 1.85 Å, 2 Co at 1.97–2.11 Å
O ×1; neighbours 1 Mn at 1.94 Å, 1 Li at 1.95 Å, 1 Sb at 2.01 Å, 1 Co at 2.14 Å
O ×1; neighbours 1 Co at 1.94 Å, 1 Li at 1.98 Å, 1 Sb at 1.99 Å, 1 Mn at 2.24 Å
O ×1; neighbours 2 Co at 1.92–2.04 Å, 1 Li at 1.93 Å, 1 Sb at 1.97 Å
O ×1; neighbours 1 Li at 1.92 Å, 1 Sb at 1.93 Å, 1 Co at 2.04 Å, 1 Mn at 2.25 Å
O ×1; neighbours 1 Mn at 1.88 Å, 2 Co at 1.93–2.12 Å, 1 Li at 1.96 Å
O ×1; neighbours 1 Li at 1.90 Å, 1 Sb at 1.96 Å, 1 Mn at 2.00 Å, 1 Co at 2.14 Å
Volume 294.7 Å³ per formula unit, formation energy -1.784 eV/atom